# Crystal structures (calculated, from a machine-learned potential, ±5 kJ/mol per atom)

### SrCu9Sn4
Space group I4/mcm (No. 140), 56 atoms in the conventional cell
Cell: a = 8.592 Å, c = 12.431 Å
Sr ×4 at 0.5000 0.5000 0.2500; neighbours 8 Sn at 3.50 Å, 16 Cu at 3.60–3.61 Å
Cu ×16 at 0.6088 0.1088 0.3252; neighbours 6 Cu at 2.54–2.75 Å, 4 Sn at 2.59–2.68 Å, 2 Sr at 3.61 Å
Cu ×16 at 0.7029 0.5564 0.5000; neighbours 6 Cu at 2.56–2.92 Å, 4 Sn at 2.72–2.76 Å, 2 Sr at 3.60 Å
Cu ×4 at 0.5000 0.0000 0.0000; neighbours 8 Cu at 2.54–2.60 Å, 4 Sn at 2.73 Å
Sn ×16 at 0.1846 0.6846 0.3751; neighbours 9 Cu at 2.59–2.76 Å, 1 Sn at 3.11 Å, 2 Sr at 3.50 Å
Volume 229.4 Å³ per formula unit, formation energy -294 kJ/mol

### Sr3Cu8Sn4
Space group P6_3mc (No. 186), 30 atoms in the conventional cell
Cell: a = 9.272 Å, c = 7.802 Å
Sr ×6 at 0.9501 0.4751 0.0004; neighbours 8 Cu at 3.22–3.62 Å, 6 Sn at 3.31–3.42 Å, 4 Sr at 3.94–3.98 Å
Cu ×6 at 0.6773 0.8387 0.1713; neighbours 4 Cu at 2.60–2.72 Å, 4 Sn at 2.76–2.92 Å, 4 Sr at 3.22–3.62 Å
Cu ×6 at 0.8015 0.9008 0.4786; neighbours 7 Cu at 2.50–2.76 Å, 3 Sn at 2.70–2.71 Å, 2 Sr at 3.28 Å
Cu ×2 at 0.3333 0.6667 0.8333; neighbours 4 Sn at 2.72 Å, 6 Sr at 3.34–3.45 Å
Cu ×2 at 0.0000 0.0000 0.7258; neighbours 9 Cu at 2.50–2.63 Å, 3 Sn at 2.71 Å
Sn ×6 at 0.6698 0.8349 0.7965; neighbours 8 Cu at 2.70–2.92 Å, 4 Sr at 3.31–3.42 Å
Sn ×2 at 0.3333 0.6667 0.1832; neighbours 4 Cu at 2.73–2.76 Å, 6 Sr at 3.36–3.39 Å
Volume 290.4 Å³ per formula unit, formation energy -495 kJ/mol

### SrCuSn2
Space group Cmcm (No. 63), 16 atoms in the conventional cell
Cell: a = 4.554 Å, b = 19.397 Å, c = 4.486 Å
Sr ×4 at 0.0000 0.3918 0.7500; neighbours 10 Sn at 3.44–3.71 Å, 4 Cu at 3.44 Å, 6 Sr at 4.49–4.76 Å
Cu ×4 at 0.0000 0.1741 0.7500; neighbours 5 Sn at 2.55–2.71 Å, 4 Sr at 3.44 Å
Sn ×4 at 0.0000 0.2502 0.2500; neighbours 4 Cu at 2.68–2.71 Å, 4 Sn at 3.20 Å, 4 Sr at 3.55–3.57 Å
Sn ×4 at 0.5000 0.4574 0.2500; neighbours 1 Cu at 2.55 Å, 2 Sn at 2.79 Å, 6 Sr at 3.44–3.71 Å
Volume 99.1 Å³ per formula unit, formation energy -194 kJ/mol

### TbCuSn
Space group P6_3mc (No. 186), 6 atoms in the conventional cell
Cell: a = 4.494 Å, c = 7.255 Å
Tb ×2 at 0.0000 0.0000 0.5324; neighbours 6 Cu at 2.93–3.45 Å, 6 Sn at 3.08–3.26 Å, 8 Tb at 3.63–4.49 Å
Cu ×2 at 0.3333 0.6667 0.2188; neighbours 4 Sn at 2.67–3.01 Å, 6 Tb at 2.93–3.45 Å
Sn ×2 at 0.3333 0.6667 0.8038; neighbours 4 Cu at 2.67–3.01 Å, 6 Tb at 3.08–3.26 Å
Volume 63.5 Å³ per formula unit, formation energy -211 kJ/mol

### TbCuSn
Space group P6_3/mmc (No. 194), 6 atoms in the conventional cell
Cell: a = 4.468 Å, c = 7.443 Å
Tb ×2 at 0.0000 0.0000 0.5000; neighbours 6 Sn at 3.18 Å, 6 Cu at 3.18 Å, 8 Tb at 3.72–4.47 Å
Cu ×2 at 0.6667 0.3333 0.2500; neighbours 3 Sn at 2.58 Å, 6 Tb at 3.18 Å
Sn ×2 at 0.6667 0.3333 0.7500; neighbours 3 Cu at 2.58 Å, 6 Tb at 3.18 Å
Volume 64.4 Å³ per formula unit, formation energy -201 kJ/mol

### Tb3Cu4Sn4
Space group C2/m (No. 12), 22 atoms in the conventional cell
Cell: a = 16.124 Å, b = 4.432 Å, c = 6.887 Å, β = 115.25 °
Tb ×4 at 0.6315 0.5000 0.1323; neighbours 6 Cu at 3.14–3.17 Å, 8 Sn at 3.14–3.67 Å, 5 Tb at 3.83–4.43 Å
Tb ×2 at 0.0000 0.0000 0.5000; neighbours 6 Sn at 3.02–3.15 Å, 8 Cu at 3.56–3.58 Å, 6 Tb at 3.94–4.43 Å
Cu ×4 at 0.8290 0.5000 0.1407; neighbours 1 Cu at 2.59 Å, 4 Sn at 2.60–2.71 Å, 5 Tb at 3.14–3.58 Å
Cu ×4 at 0.6696 0.0000 0.4823; neighbours 1 Cu at 2.59 Å, 4 Sn at 2.60–2.72 Å, 5 Tb at 3.14–3.56 Å
Sn ×4 at 0.9994 0.5000 0.2011; neighbours 2 Cu at 2.60 Å, 1 Sn at 2.78 Å, 6 Tb at 3.02–3.25 Å
Sn ×4 at 0.7160 0.5000 0.7149; neighbours 6 Cu at 2.65–2.72 Å, 5 Tb at 3.14–3.67 Å
Volume 222.6 Å³ per formula unit, formation energy -686 kJ/mol